Relaxed crystal structure (computed, from a machine-learned potential, ±0.03 eV/atom)

### Zn2V2O7
Space group C2/c (No. 15), 44 atoms in the conventional cell
Cell: a = 7.428 Å, b = 8.301 Å, c = 10.091 Å, β = 111.54 °
V ×8 at 0.7020 0.0049 0.2059; neighbours 4 O at 1.66–1.77 Å
Zn ×8 at 0.9497 0.8240 0.5197; neighbours 5 O at 1.96–2.09 Å
O ×8 at 0.6526 0.8351 0.1129; neighbours 1 V at 1.66 Å, 1 Zn at 1.96 Å
O ×8 at 0.7450 0.1558 0.1059; neighbours 1 V at 1.71 Å, 2 Zn at 2.02–2.07 Å
O ×4 at 0.5000 0.9403 0.7500; neighbours 2 V at 1.77 Å
O ×8 at 0.8987 0.0194 0.8613; neighbours 1 V at 1.72 Å, 2 Zn at 1.99–2.09 Å
Volume 144.7 Å³ per formula unit, formation energy -2.179 eV/atom


Relaxed crystal structures (±0.7 kcal/mol per atom)

ZnV2O6
Space group P1 (No. 1), 9 atoms in the conventional cell
Cell: a = 4.855 Å, b = 5.044 Å, c = 5.470 Å, α = 105.97 °, β = 106.00 °, γ = 112.26 °
V ×1 at 0.0272 0.5892 0.9470; neighbours 5 O at 1.64–2.55 Å
V ×1 at 0.1190 0.0186 0.5673; neighbours 5 O at 1.61–2.12 Å
Zn ×1 at 0.4901 0.3544 0.2613; neighbours 5 O at 2.00–2.06 Å
O ×1 at 0.1383 0.2609 0.4123; neighbours 1 V at 1.66 Å, 1 Zn at 2.05 Å
O ×1 at 0.8631 0.6367 0.1987; neighbours 2 V at 1.78–2.00 Å, 1 Zn at 2.02 Å
O ×1 at 0.8505 0.6465 0.6573; neighbours 2 V at 1.74–2.12 Å, 1 Zn at 2.03 Å
O ×1 at 0.1340 0.2830 0.9036; neighbours 2 V at 1.78–1.92 Å, 1 Zn at 2.06 Å
O ×1 at 0.3923 0.9048 0.1211; neighbours 1 V at 1.64 Å, 1 Zn at 2.00 Å
O ×1 at 0.4856 0.0670 0.6814; neighbours 2 V at 1.61–2.55 Å
Volume 107.8 Å³ per formula unit, formation energy -450 kcal/mol

---

ZnVO2
Space group Cm (No. 8), 32 atoms in the conventional cell
Cell: a = 14.951 Å, b = 2.850 Å, c = 9.509 Å, β = 95.27 °
V ×2 at 0.3372 0.0000 0.5241; neighbours 6 O at 1.92–2.02 Å, 2 V at 2.85 Å
V ×2 at 0.4759 0.5000 0.2986; neighbours 5 O at 1.75–1.94 Å, 2 V at 2.85 Å
V ×2 at 0.5166 0.5000 0.7364; neighbours 5 O at 1.77–1.97 Å, 2 V at 2.85 Å
V ×2 at 0.6578 0.0000 0.5163; neighbours 6 O at 1.95–2.02 Å, 2 V at 2.85 Å
Zn ×2 at 0.6874 0.5000 0.2089; neighbours 1 O at 1.91 Å
Zn ×2 at 0.2937 0.5000 0.8379; neighbours 1 O at 1.97 Å
Zn ×2 at 0.6619 0.0000 0.9879; neighbours 1 O at 1.99 Å
Zn ×2 at 0.4181 0.0000 0.9666; neighbours 2 O at 1.92–2.11 Å
O ×2 at 0.6095 0.5000 0.6338; neighbours 3 V at 1.77–1.99 Å
O ×2 at 0.4435 0.0000 0.6544; neighbours 3 V at 1.92 Å
O ×2 at 0.5545 0.0000 0.3751; neighbours 3 V at 1.94 Å
O ×2 at 0.3855 0.5000 0.4027; neighbours 3 V at 1.75–2.01 Å
O ×2 at 0.2790 0.5000 0.6301; neighbours 1 Zn at 1.97 Å, 3 V at 1.99–2.02 Å
O ×2 at 0.4514 0.0000 0.1661; neighbours 2 V at 1.91 Å, 1 Zn at 1.92 Å
O ×2 at 0.7168 0.5000 0.4090; neighbours 1 Zn at 1.91 Å, 3 V at 2.00–2.02 Å
O ×2 at 0.5424 0.0000 0.8777; neighbours 2 V at 1.97 Å, 2 Zn at 1.99–2.11 Å
Volume 50.4 Å³ per formula unit, formation energy -171 kcal/mol